Crystal structures (computed, machine-learned potential, ±3 kJ/mol per atom)

### Na2W17O51
Space group P1 (No. 1), 70 atoms in the conventional cell
Cell: a = 8.478 Å, b = 8.542 Å, c = 14.280 Å, α = 90.30 °, β = 96.39 °, γ = 113.27 °
Na: neighbours 12 O at 2.50–2.87 Å
W: neighbours 6 O at 1.76–2.12 Å
O: neighbours 2 W at 1.76–2.12 Å, 0 to 1 Na at 2.50–2.87 Å
Volume 942.9 Å³ per formula unit, formation energy -14804 kJ/mol

### Na3W4O12
Space group Cm (No. 8), 76 atoms in the conventional cell
Cell: a = 10.837 Å, b = 7.655 Å, c = 10.833 Å, β = 90.24 °
Na ×2 at 0.9986 0.0000 0.0027; neighbours 12 O at 2.54–2.98 Å
Na ×2 at 0.2497 0.0000 0.2535; neighbours 12 O at 2.48–2.94 Å
Na ×2 at 0.5017 0.0000 0.0041; neighbours 12 O at 2.62–2.84 Å
Na ×2 at 0.2489 0.0000 0.7464; neighbours 12 O at 2.50–2.89 Å
Na ×2 at 0.5015 0.0000 0.4970; neighbours 12 O at 2.55–2.96 Å
Na ×2 at 0.7500 0.0000 0.7466; neighbours 12 O at 2.47–2.91 Å
W ×4 at 0.7501 0.2488 0.0021; neighbours 6 O at 1.90–1.94 Å
W ×4 at 0.4999 0.7489 0.2525; neighbours 6 O at 1.90–1.95 Å
W ×4 at 0.7500 0.2485 0.4977; neighbours 6 O at 1.91–1.95 Å
W ×4 at 0.5000 0.2509 0.7477; neighbours 6 O at 1.90–1.95 Å
O ×4 at 0.3671 0.2226 0.1320; neighbours 2 W at 1.90–1.95 Å, 3 Na at 2.50–2.92 Å
O ×4 at 0.3831 0.7615 0.3834; neighbours 2 W at 1.91 Å, 2 Na at 2.55–2.72 Å
O ×2 at 0.0178 0.0000 0.7590; neighbours 2 W at 1.92 Å, 3 Na at 2.51–2.90 Å
O ×2 at 0.5126 0.0000 0.2578; neighbours 2 W at 1.93 Å, 3 Na at 2.59–2.85 Å
O ×2 at 0.7581 0.0000 0.0151; neighbours 2 W at 1.91 Å, 3 Na at 2.61–2.91 Å
O ×2 at 0.2591 0.0000 0.5157; neighbours 2 W at 1.94 Å, 3 Na at 2.50–2.84 Å
O ×4 at 0.6148 0.7409 0.1144; neighbours 2 W at 1.91–1.95 Å, 3 Na at 2.54–2.79 Å
O ×4 at 0.3652 0.7284 0.6354; neighbours 2 W at 1.90–1.95 Å, 3 Na at 2.47–2.96 Å
O ×4 at 0.6330 0.7275 0.3668; neighbours 2 W at 1.90 Å, 2 Na at 2.48–2.90 Å
O ×4 at 0.3853 0.7415 0.8849; neighbours 2 W at 1.94 Å, 4 Na at 2.56–2.89 Å
O ×2 at 0.4822 0.0000 0.7423; neighbours 2 W at 1.93 Å, 4 Na at 2.53–2.90 Å
O ×2 at 0.7412 0.0000 0.4867; neighbours 2 W at 1.91 Å, 2 Na at 2.60–2.82 Å
O ×2 at 0.9871 0.0000 0.2407; neighbours 2 W at 1.91 Å, 2 Na at 2.58–2.85 Å
O ×2 at 0.2416 0.0000 0.9819; neighbours 2 W at 1.94 Å, 4 Na at 2.55–2.94 Å
O ×4 at 0.6169 0.7613 0.6174; neighbours 2 W at 1.90–1.94 Å, 3 Na at 2.57–2.83 Å
O ×4 at 0.6345 0.2237 0.8658; neighbours 2 W at 1.94 Å, 4 Na at 2.49–2.98 Å
Volume 224.7 Å³ per formula unit, formation energy -4126 kJ/mol

### Na7W20O60
Space group P1 (No. 1), 87 atoms in the conventional cell
Cell: a = 3.835 Å, b = 3.835 Å, c = 76.102 Å, α = 89.98 °, β = 89.92 °, γ = 89.96 °
Na: neighbours 12 O at 2.58–2.85 Å
W: neighbours 6 O at 1.77–2.09 Å
O: neighbours 2 W at 1.77–2.09 Å, 0 to 4 Na at 2.58–2.85 Å
Volume 1119.4 Å³ per formula unit, formation energy -18650 kJ/mol

### Na3WO4
Space group Pmn2_1 (No. 31), 16 atoms in the conventional cell
Cell: a = 7.612 Å, b = 5.810 Å, c = 5.570 Å
Na ×2 at 0.0000 0.3495 0.4912; neighbours 4 O at 2.28–2.46 Å
Na ×4 at 0.2563 0.8359 0.5086; neighbours 4 O at 2.24–2.35 Å
W ×2 at 0.0000 0.6703 0.0148; neighbours 4 O at 1.83 Å
O ×2 at 0.0000 0.7444 0.3342; neighbours 1 W at 1.83 Å, 3 Na at 2.24–2.46 Å
O ×2 at 0.0000 0.3745 0.8988; neighbours 1 W at 1.84 Å, 3 Na at 2.28–2.30 Å
O ×4 at 0.2178 0.7750 0.9215; neighbours 1 W at 1.84 Å, 3 Na at 2.30–2.35 Å
Volume 123.2 Å³ per formula unit, formation energy -1532 kJ/mol

### Na6W10O33
Space group P-1 (No. 2), 49 atoms in the conventional cell
Cell: a = 7.578 Å, b = 8.036 Å, c = 11.960 Å, α = 71.55 °, β = 73.43 °, γ = 79.32 °
Na ×2 at 0.1510 0.7998 0.7882; neighbours 6 O at 2.41–2.80 Å
Na ×2 at 0.9048 0.6575 0.2153; neighbours 7 O at 2.24–3.03 Å
Na ×2 at 0.6199 0.3754 0.7562; neighbours 6 O at 2.23–2.82 Å
W ×2 at 0.6804 0.9293 0.6819; neighbours 6 O at 1.73–2.19 Å
W ×2 at 0.7113 0.6083 0.9844; neighbours 6 O at 1.72–2.28 Å
W ×2 at 0.5578 0.7752 0.4958; neighbours 6 O at 1.72–2.30 Å
W ×2 at 0.2811 0.9790 0.0289; neighbours 6 O at 1.73–2.60 Å
W ×2 at 0.0542 0.7709 0.5074; neighbours 6 O at 1.72–2.30 Å
O ×2 at 0.9400 0.9681 0.6207; neighbours 3 W at 1.94–2.30 Å, 1 Na at 2.78 Å
O ×2 at 0.8543 0.8128 0.9298; neighbours 2 W at 1.92–1.97 Å, 1 Na at 2.41 Å
O ×2 at 0.4673 0.9377 0.6225; neighbours 3 W at 1.92–2.30 Å, 1 Na at 2.79 Å
O ×2 at 0.6781 0.7209 0.7902; neighbours 2 W at 1.76–2.28 Å
O ×2 at 0.7846 0.8124 0.5296; neighbours 3 W at 1.96–2.19 Å
O ×2 at 0.7781 0.0056 0.1037; neighbours 1 W at 1.73 Å, 2 Na at 2.53–2.81 Å
O ×2 at 0.3044 0.8391 0.4755; neighbours 3 W at 1.96–2.18 Å
O ×2 at 0.3872 0.9299 0.2261; neighbours 2 W at 1.73–2.60 Å, 1 Na at 2.40 Å
O ×2 at 0.8883 0.4687 0.9257; neighbours 1 W at 1.72 Å, 1 Na at 2.31 Å
O ×1 at 0.5000 0.5000 0.0000; neighbours 2 W at 1.90 Å
O ×2 at 0.6681 0.7189 0.3639; neighbours 1 W at 1.72 Å, 1 Na at 2.24 Å
O ×2 at 0.5181 0.5785 0.6051; neighbours 1 W at 1.72 Å, 1 Na at 2.23 Å
O ×2 at 0.0699 0.6214 0.6455; neighbours 1 W at 1.73 Å, 2 Na at 2.34–2.80 Å
O ×2 at 0.5206 0.8421 0.0088; neighbours 3 W at 1.93–2.19 Å, 1 Na at 2.82 Å
O ×2 at 0.2917 0.4607 0.8612; neighbours 1 W at 1.75 Å, 3 Na at 2.41–2.70 Å
O ×2 at 0.1549 0.8178 0.1397; neighbours 1 W at 1.73 Å, 2 Na at 2.29–2.42 Å
O ×2 at 0.1020 0.6494 0.4050; neighbours 1 W at 1.72 Å, 2 Na at 2.44–3.03 Å
Volume 658.6 Å³ per formula unit, formation energy -10574 kJ/mol

### Na16W19O57
Space group R-3m (No. 166), 276 atoms in the conventional cell
Cell: a = 5.448 Å, c = 126.831 Å
Na ×6 at 0.0000 0.0000 0.8683; neighbours 12 O at 2.70–2.72 Å
Na ×6 at 0.3333 0.6667 0.8505; neighbours 12 O at 2.68–2.72 Å
Na ×6 at 0.0000 0.0000 0.7644; neighbours 12 O at 2.64–2.81 Å
Na ×6 at 0.3333 0.6667 0.7466; neighbours 12 O at 2.64–2.79 Å
Na ×6 at 0.6667 0.3333 0.7288; neighbours 12 O at 2.69–2.77 Å
Na ×6 at 0.0000 0.0000 0.7109; neighbours 12 O at 2.72–2.75 Å
Na ×6 at 0.3333 0.6667 0.6932; neighbours 12 O at 2.72 Å
Na ×6 at 0.6667 0.3333 0.6755; neighbours 12 O at 2.72–2.74 Å
W ×6 at 0.3333 0.6667 0.8770; neighbours 6 O at 1.91–1.93 Å
W ×6 at 0.6667 0.3333 0.8594; neighbours 6 O at 1.92 Å
W ×6 at 0.0000 0.0000 0.8419; neighbours 6 O at 1.91–1.93 Å
W ×6 at 0.3333 0.6667 0.7726; neighbours 6 O at 1.90–1.95 Å
W ×6 at 0.6667 0.3333 0.7552; neighbours 6 O at 1.90–1.95 Å
W ×6 at 0.0000 0.0000 0.7373; neighbours 6 O at 1.92 Å
W ×6 at 0.3333 0.6667 0.7197; neighbours 6 O at 1.93 Å
W ×6 at 0.6667 0.3333 0.7020; neighbours 6 O at 1.93 Å
W ×6 at 0.0000 0.0000 0.6843; neighbours 6 O at 1.93 Å
W ×3 at 0.3333 0.6667 0.6667; neighbours 6 O at 1.93 Å
O ×18 at 0.1668 0.8332 0.8856; neighbours 2 W at 1.90 Å, 2 Na at 2.64–2.70 Å
O ×18 at 0.4985 0.5015 0.8680; neighbours 2 W at 1.92 Å, 3 Na at 2.71 Å
O ×18 at 0.8349 0.1651 0.8509; neighbours 2 W at 1.92 Å, 3 Na at 2.70–2.72 Å
O ×9 at 0.1667 0.3333 0.8333; neighbours 2 W at 1.91 Å, 2 Na at 2.68 Å
O ×18 at 0.4984 0.9968 0.7634; neighbours 2 W at 1.90–1.95 Å, 3 Na at 2.64–2.73 Å
O ×18 at 0.8330 0.6661 0.7461; neighbours 2 W at 1.92–1.95 Å, 4 Na at 2.69–2.81 Å
O ×18 at 0.1664 0.3327 0.7285; neighbours 2 W at 1.93 Å, 4 Na at 2.72–2.79 Å
O ×18 at 0.5000 0.9999 0.7108; neighbours 2 W at 1.93 Å, 4 Na at 2.72–2.77 Å
O ×18 at 0.8333 0.6666 0.6932; neighbours 2 W at 1.93 Å, 4 Na at 2.72–2.75 Å
O ×18 at 0.1667 0.3334 0.6755; neighbours 2 W at 1.93 Å, 4 Na at 2.72–2.74 Å
Volume 1086.8 Å³ per formula unit, formation energy -19921 kJ/mol

### Na5WO5
Space group C2/c (No. 15), 44 atoms in the conventional cell
Cell: a = 6.332 Å, b = 9.521 Å, c = 10.138 Å, β = 107.60 °
Na ×8 at 0.8411 0.8799 0.9190; neighbours 5 O at 2.29–2.53 Å
Na ×8 at 0.6552 0.8763 0.5635; neighbours 5 O at 2.36–2.52 Å
Na ×4 at 0.5000 0.0948 0.7500; neighbours 5 O at 2.28–2.38 Å
W ×4 at 0.5000 0.6501 0.7500; neighbours 5 O at 1.86–1.91 Å
O ×8 at 0.7231 0.1176 0.6123; neighbours 1 W at 1.91 Å, 5 Na at 2.28–2.53 Å
O ×8 at 0.8539 0.1288 0.8889; neighbours 1 W at 1.91 Å, 5 Na at 2.28–2.46 Å
O ×4 at 0.5000 0.8451 0.7500; neighbours 1 W at 1.86 Å, 5 Na at 2.34–2.40 Å
Volume 145.6 Å³ per formula unit, formation energy -2008 kJ/mol

### Na3W4O12
Space group Im-3 (No. 204), 38 atoms in the conventional cell
Cell: a = 7.655 Å
Na ×6 at 0.0000 0.0000 0.5000; neighbours 12 O at 2.49–2.92 Å
W ×8 at 0.7500 0.2500 0.2500; neighbours 6 O at 1.93 Å
O ×24 at 0.2666 0.5000 0.7727; neighbours 2 W at 1.93 Å, 3 Na at 2.49–2.92 Å
Volume 224.3 Å³ per formula unit, formation energy -4129 kJ/mol

---

Crystal structures (±0.03 eV per atom)

NaWO2
Space group I-4m2 (No. 119), 32 atoms in the conventional cell
Cell: a = 5.903 Å, c = 11.408 Å
Na ×8; neighbours 6 O at 2.30–2.52 Å
W ×8; neighbours 5 O at 2.02–2.72 Å, 3 W at 2.69–2.72 Å
O ×8; neighbours 3 W at 2.03–2.72 Å, 3 Na at 2.33–2.34 Å
O ×8; neighbours 2 W at 2.02 Å, 3 Na at 2.30–2.52 Å
Volume 49.7 Å³ per formula unit, formation energy -6.31 eV per formula unit

Na9W13O39
Space group C2/m (No. 12), 122 atoms in the conventional cell
Cell: a = 22.388 Å, b = 5.429 Å, c = 12.735 Å, β = 108.07 °
Na ×4; neighbours 12 O at 2.68–2.73 Å
Na ×4; neighbours 12 O at 2.69–2.72 Å
Na ×2; neighbours 12 O at 2.69–2.72 Å
Na ×4; neighbours 12 O at 2.69–2.73 Å
Na ×4; neighbours 12 O at 2.67–2.76 Å
W ×4; neighbours 6 O at 1.91–1.94 Å
W ×4; neighbours 6 O at 1.91 Å
W ×4; neighbours 6 O at 1.90–1.94 Å
W ×2; neighbours 6 O at 1.92 Å
W ×4; neighbours 6 O at 1.91–1.93 Å
W ×4; neighbours 6 O at 1.91–1.93 Å
W ×4; neighbours 6 O at 1.90–1.94 Å
O ×4; neighbours 2 W at 1.91 Å, 2 Na at 2.70 Å
O ×8; neighbours 2 W at 1.91–1.94 Å, 3 Na at 2.70–2.72 Å
O ×8; neighbours 2 W at 1.92–1.93 Å, 3 Na at 2.69–2.73 Å
O ×8; neighbours 2 W at 1.91–1.93 Å, 3 Na at 2.69–2.73 Å
O ×4; neighbours 2 W at 1.92 Å, 3 Na at 2.72 Å
O ×4; neighbours 2 W at 1.92 Å, 3 Na at 2.71 Å
O ×8; neighbours 2 W at 1.91 Å, 2 Na at 2.69 Å
O ×8; neighbours 2 W at 1.92 Å, 3 Na at 2.71 Å
O ×4; neighbours 2 W at 1.92 Å, 3 Na at 2.69–2.72 Å
O ×4; neighbours 2 W at 1.90 Å, 2 Na at 2.67 Å
O ×4; neighbours 2 W at 1.91–1.94 Å, 3 Na at 2.72 Å
O ×8; neighbours 2 W at 1.92 Å, 3 Na at 2.71 Å
O ×4; neighbours 2 W at 1.90–1.92 Å, 2 Na at 2.69 Å
O ×2; neighbours 2 W at 1.94 Å, 4 Na at 2.71–2.76 Å
Volume 735.8 Å³ per formula unit, formation energy -137.26 eV per formula unit

Na2W3O10
Space group C2/c (No. 15), 60 atoms in the conventional cell
Cell: a = 13.788 Å, b = 7.974 Å, c = 7.864 Å, β = 99.82 °
Na ×8; neighbours 6 O at 2.39–2.75 Å
W ×8; neighbours 5 O at 1.73–2.11 Å
W ×4; neighbours 6 O at 1.73–2.15 Å
O ×8; neighbours 3 W at 1.92–2.15 Å
O ×8; neighbours 1 W at 1.73 Å, 2 Na at 2.39–2.75 Å
O ×8; neighbours 2 W at 1.90–1.98 Å, 1 Na at 2.53 Å
O ×8; neighbours 1 W at 1.73 Å, 1 Na at 2.44 Å
O ×8; neighbours 1 W at 1.74 Å, 2 Na at 2.46–2.48 Å
Volume 213.0 Å³ per formula unit, formation energy -33.32 eV per formula unit

Na9W16O48
Space group C2/m (No. 12), 146 atoms in the conventional cell
Cell: a = 10.782 Å, b = 7.618 Å, c = 21.560 Å, β = 90.29 °
Na ×2; neighbours 12 O at 2.45–2.88 Å
Na ×4; neighbours 12 O at 2.49–2.97 Å
Na ×4; neighbours 12 O at 2.49–2.90 Å
Na ×4; neighbours 12 O at 2.46–2.96 Å
Na ×4; neighbours 12 O at 2.50–2.90 Å
W ×4; neighbours 6 O at 1.92 Å
W ×8; neighbours 6 O at 1.90–1.93 Å
W ×8; neighbours 6 O at 1.88–1.95 Å
W ×8; neighbours 6 O at 1.91 Å
W ×4; neighbours 6 O at 1.91 Å
O ×8; neighbours 2 W at 1.92–1.95 Å, 3 Na at 2.45–2.96 Å
O ×8; neighbours 2 W at 1.90–1.93 Å, 2 Na at 2.49–2.63 Å
O ×4; neighbours 2 W at 1.92 Å, 3 Na at 2.50–2.97 Å
O ×4; neighbours 2 W at 1.93 Å, 3 Na at 2.48–2.92 Å
O ×4; neighbours 2 W at 1.92 Å, 2 Na at 2.50–2.89 Å
O ×4; neighbours 2 W at 1.91 Å, 2 Na at 2.51–2.86 Å
O ×8; neighbours 2 W at 1.92–1.94 Å, 3 Na at 2.52–2.88 Å
O ×8; neighbours 2 W at 1.90–1.91 Å, 2 Na at 2.66–2.90 Å
O ×8; neighbours 2 W at 1.88–1.93 Å, 2 Na at 2.62–2.88 Å
O ×8; neighbours 2 W at 1.92 Å, 2 Na at 2.50–2.65 Å
O ×4; neighbours 2 W at 1.91 Å, 2 Na at 2.48–2.90 Å
O ×4; neighbours 2 W at 1.92 Å, 2 Na at 2.46–2.90 Å
O ×4; neighbours 2 W at 1.92 Å, 2 Na at 2.49–2.87 Å
O ×4; neighbours 2 W at 1.91 Å, 2 Na at 2.51–2.88 Å
O ×8; neighbours 2 W at 1.91 Å, 2 Na at 2.51–2.66 Å
O ×8; neighbours 2 W at 1.91 Å, 2 Na at 2.64–2.89 Å
Volume 885.4 Å³ per formula unit, formation energy -164.06 eV per formula unit

Na7W13O39
Space group C2/m (No. 12), 118 atoms in the conventional cell
Cell: a = 17.944 Å, b = 5.410 Å, c = 15.776 Å, β = 108.07 °
Na ×4; neighbours 12 O at 2.69–2.72 Å
Na ×4; neighbours 12 O at 2.68–2.73 Å
Na ×2; neighbours 12 O at 2.70 Å
Na ×4; neighbours 12 O at 2.68–2.72 Å
W ×4; neighbours 6 O at 1.91 Å
W ×4; neighbours 6 O at 1.91–1.92 Å
W ×4; neighbours 6 O at 1.90–1.92 Å
W ×2; neighbours 6 O at 1.91 Å
W ×4; neighbours 6 O at 1.89–1.93 Å
W ×4; neighbours 6 O at 1.90–1.93 Å
W ×4; neighbours 6 O at 1.89–1.93 Å
O ×8; neighbours 2 W at 1.90 Å, 2 Na at 2.69–2.71 Å
O ×4; neighbours 2 W at 1.91 Å, 2 Na at 2.69 Å
O ×4; neighbours 2 W at 1.90–1.92 Å, 2 Na at 2.69 Å
O ×4; neighbours 2 W at 1.91 Å, 2 Na at 2.71 Å
O ×4; neighbours 2 W at 1.91 Å, 2 Na at 2.69–2.72 Å
O ×8; neighbours 2 W at 1.90–1.92 Å, 2 Na at 2.68–2.71 Å
O ×8; neighbours 2 W at 1.91 Å, 2 Na at 2.68–2.70 Å
O ×4; neighbours 2 W at 1.89–1.93 Å, 2 Na at 2.71 Å
O ×4; neighbours 2 W at 1.89–1.92 Å, 2 Na at 2.69–2.72 Å
O ×8; neighbours 2 W at 1.91 Å, 2 Na at 2.70 Å
O ×8; neighbours 2 W at 1.90–1.92 Å, 2 Na at 2.69–2.71 Å
O ×2; neighbours 2 W at 1.91 Å, 2 Na at 2.71 Å
O ×8; neighbours 2 W at 1.93 Å, 3 Na at 2.68–2.73 Å
O ×4; neighbours 2 W at 1.93 Å, 3 Na at 2.70 Å
Volume 728.0 Å³ per formula unit, formation energy -132.44 eV per formula unit

Na5W14O42
Space group P1 (No. 1), 61 atoms in the conventional cell
Cell: a = 5.378 Å, b = 7.607 Å, c = 19.275 Å, α = 78.64 °, β = 82.05 °, γ = 89.99 °
Na: neighbours 12 O at 2.40–2.97 Å
W: neighbours 6 O at 1.78–2.07 Å
O: neighbours 2 W at 1.78–2.07 Å, 1 to 2 Na at 2.40–2.97 Å
Volume 765.3 Å³ per formula unit, formation energy -136.01 eV per formula unit